Relaxed crystal structures (computed, ±0.05 eV/atom)

KMo4P8O28
Space group I4_1/a (No. 88), 164 atoms in the conventional cell
Cell: a = 21.190 Å, c = 4.916 Å
K ×4; neighbours 8 O at 2.71–3.22 Å
Mo ×16; neighbours 6 O at 1.98–2.07 Å
P ×16; neighbours 4 O at 1.51–1.60 Å
P ×16; neighbours 4 O at 1.50–1.59 Å
O ×16; neighbours 2 P at 1.59 Å
O ×16; neighbours 1 P at 1.50 Å, 1 Mo at 2.07 Å, 1 K at 3.22 Å
O ×16; neighbours 1 P at 1.51 Å, 1 Mo at 2.03 Å
O ×16; neighbours 1 P at 1.52 Å, 1 Mo at 2.00 Å
O ×16; neighbours 1 P at 1.50 Å, 1 Mo at 2.02 Å
O ×16; neighbours 1 P at 1.54 Å, 1 Mo at 2.03 Å, 1 K at 2.71 Å
O ×16; neighbours 1 P at 1.51 Å, 1 Mo at 1.98 Å
Volume 551.8 Å³ per formula unit, formation energy -2.312 eV/atom

---

Ce4Sb3
Space group I-43d (No. 220), 28 atoms in the conventional cell
Cell: a = 9.483 Å
Ce ×16; neighbours 6 Sb at 3.16–3.41 Å, 11 Ce at 3.65–4.53 Å
Sb ×12; neighbours 8 Ce at 3.16–3.41 Å
Volume 213.2 Å³ per formula unit, formation energy -1.263 eV/atom
Same arrangement of atoms: Pu4Bi3, Sm4Bi3, Dy4Sb3, Ce4As3

---

H2Si2O3
Space group Cc (No. 9), 140 atoms in the conventional cell
Cell: a = 15.663 Å, b = 8.611 Å, c = 13.685 Å, β = 119.54 °
Si ×4; neighbours 3 O at 1.65–1.86 Å, 2 Si at 2.47–2.62 Å
Si ×4; neighbours 3 O at 1.64–1.79 Å, 1 Si at 2.45 Å
Si ×4; neighbours 1 H at 1.44 Å, 3 O at 1.58–1.74 Å
Si ×4; neighbours 3 O at 1.60–1.77 Å, 1 Si at 2.42 Å
Si ×4; neighbours 2 O at 1.66–1.69 Å, 2 Si at 2.42–2.62 Å
Si ×4; neighbours 1 H at 1.46 Å, 3 O at 1.58–1.65 Å
Si ×4; neighbours 3 O at 1.70–1.76 Å
Si ×4; neighbours 1 O at 1.70 Å, 2 Si at 2.45–2.47 Å
Si ×4; neighbours 1 H at 1.44 Å, 3 O at 1.58–1.76 Å
Si ×4; neighbours 1 H at 1.46 Å, 3 O at 1.61–1.63 Å
H ×4; neighbours 1 O at 0.98 Å
H ×4; neighbours 1 O at 0.99 Å
H ×4; neighbours 1 O at 0.99 Å
H ×4; neighbours 1 Si at 1.44 Å
H ×4; neighbours 1 Si at 1.46 Å
H ×4; neighbours 1 O at 1.01 Å
H ×4; neighbours 1 O at 0.99 Å
H ×4; neighbours 1 Si at 1.44 Å
H ×4; neighbours 1 Si at 1.46 Å
H ×4; neighbours 1 O at 0.97 Å
O ×4; neighbours 2 Si at 1.58–1.65 Å
O ×4; neighbours 1 H at 0.99 Å, 2 Si at 1.77–1.79 Å
O ×4; neighbours 1 H at 0.99 Å, 1 Si at 1.58 Å
O ×4; neighbours 2 Si at 1.61 Å
O ×4; neighbours 2 Si at 1.69 Å
O ×4; neighbours 2 Si at 1.58–1.70 Å
O ×4; neighbours 2 Si at 1.58–1.76 Å
O ×4; neighbours 1 H at 0.98 Å, 1 Si at 1.61 Å
O ×4; neighbours 2 Si at 1.63–1.74 Å
O ×4; neighbours 2 Si at 1.61–1.64 Å
O ×4; neighbours 1 H at 1.01 Å, 2 Si at 1.75–1.86 Å
O ×4; neighbours 1 H at 0.99 Å, 2 Si at 1.74 Å
O ×4; neighbours 2 Si at 1.60 Å
O ×4; neighbours 2 Si at 1.66–1.72 Å
O ×4; neighbours 1 H at 0.97 Å, 1 Si at 1.65 Å
Volume 80.3 Å³ per formula unit, formation energy -1.608 eV/atom

* * *

Relaxed crystal structures (±0.03 eV per atom)

### Li4Co2MnO7
Space group P1 (No. 1), 28 atoms in the conventional cell
Cell: a = 4.864 Å, b = 6.343 Å, c = 7.527 Å, α = 86.43 °, β = 77.13 °, γ = 83.23 °
Li ×1 at 0.9171 0.1635 0.6287
Li ×1 at 0.6477 0.6989 0.2397
Li ×1 at 0.4958 0.9980 0.4965
Li ×1 at 0.2198 0.5637 0.0807
Li ×1 at 0.0659 0.8407 0.3714
Li ×1 at 0.7892 0.4320 0.9157
Li ×1 at 0.3674 0.3032 0.7652
Li ×1 at 0.7176 0.5658 0.5650
Mn ×1 at 0.9992 0.0027 0.0028
Mn ×1 at 0.5753 0.8513 0.8500
Co ×1 at 0.4274 0.1438 0.1445
Co ×1 at 0.1439 0.7129 0.7127
Co ×1 at 0.8554 0.2873 0.2883
Co ×1 at 0.2843 0.4300 0.4303
O ×1 at 0.2536 0.9870 0.7669
O ×1 at 0.9758 0.5502 0.3219
O ×1 at 0.8225 0.8560 0.6289
O ×1 at 0.5378 0.4072 0.1915
O ×1 at 0.3723 0.7039 0.4768
O ×1 at 0.1098 0.2651 0.0464
O ×1 at 0.6837 0.1273 0.9067
O ×1 at 0.6025 0.2879 0.5167
O ×1 at 0.3156 0.8758 0.0934
O ×1 at 0.1779 0.1603 0.3757
O ×1 at 0.8856 0.7343 0.9550
O ×1 at 0.7495 0.0125 0.2336
O ×1 at 0.4538 0.5951 0.8239
O ×1 at 0.0534 0.4435 0.6709
Volume 112.3 Å³ per formula unit, formation energy -26.76 eV per formula unit

### Tl2BaO4
Space group Cc (No. 9), 84 atoms in the conventional cell
Cell: a = 10.323 Å, b = 6.160 Å, c = 21.569 Å, β = 91.07 °
Ba ×4 at 0.1619 0.4088 0.8627
Ba ×4 at 0.9920 0.9116 0.7656
Ba ×4 at 0.8217 0.5883 0.1461
Tl ×4 at 0.1589 0.4073 0.6962
Tl ×4 at 0.1654 0.3928 0.5508
Tl ×4 at 0.9974 0.9115 0.5772
Tl ×4 at 0.0072 0.8861 0.9331
Tl ×4 at 0.8438 0.3937 0.9468
Tl ×4 at 0.8290 0.4078 0.8053
O ×4 at 0.3711 0.4452 0.4972
O ×4 at 0.3124 0.3379 0.6248
O ×4 at 0.2831 0.3661 0.2450
O ×4 at 0.1156 0.6693 0.6158
O ×4 at 0.0397 0.2118 0.6231
O ×4 at 0.9943 0.4969 0.7501
O ×4 at 0.0352 0.5357 0.9760
O ×4 at 0.9417 0.1828 0.8738
O ×4 at 0.8742 0.6753 0.8780
O ×4 at 0.7043 0.6262 0.7524
O ×4 at 0.6710 0.3382 0.8729
O ×4 at 0.6765 0.5499 0.5072
Volume 114.3 Å³ per formula unit, formation energy -10.26 eV per formula unit